## Coordination of Bi by Cl alone, 156 crystal sites (calculated, machine-learned potential)

- 6: share 40%
- 2: share 13%
- 7: share 13%
- 1: share 12%
- 4: share 9%
- 3: share 7%
- 8: share 4%
- other: share 1%

* * *

## Coordination of Bi by I alone, 136 crystal sites

neighbours  share
1           7%
2           2%
3           4%
4           8%
5           10%
6           68%
other       1%